## Crystal structures (calculated, from a machine-learned potential, ±5 kJ/mol per atom)

### MnTiN2
Space group Pnma (No. 62), 16 atoms in the conventional cell
Cell: a = 6.101 Å, b = 4.208 Å, c = 7.059 Å
Ti ×4 at 0.5803 0.7500 0.6279; neighbours 5 N at 1.95–2.11 Å
Mn ×4 at 0.5854 0.7500 0.1218; neighbours 5 N at 2.09–2.14 Å
N ×4 at 0.5724 0.2500 0.6153; neighbours 3 Ti at 1.95–2.11 Å, 2 Mn at 2.09 Å
N ×4 at 0.5952 0.2500 0.1376; neighbours 2 Ti at 1.97 Å, 3 Mn at 2.11–2.14 Å
Volume 45.3 Å³ per formula unit, formation energy −405 kJ/mol

### Mn4VN4
Space group P-1 (No. 2), 18 atoms in the conventional cell
Cell: a = 5.270 Å, b = 5.270 Å, c = 8.156 Å, α = 83.37 °, β = 71.30 °, γ = 70.20 °
Mn ×2 at 0.8456 0.7346 0.7923; neighbours 4 N at 2.01–2.15 Å
Mn ×2 at 0.2440 0.7577 0.9971; neighbours 4 N at 2.08–2.17 Å
Mn ×2 at 0.0450 0.7517 0.4125; neighbours 5 N at 2.15–2.27 Å, 1 V at 2.82 Å
Mn ×2 at 0.5444 0.2503 0.4034; neighbours 5 N at 2.14–2.21 Å, 2 V at 2.79–2.81 Å
V ×2 at 0.6073 0.7270 0.2338; neighbours 4 N at 1.82–1.90 Å, 3 Mn at 2.79–2.82 Å
N ×2 at 0.3150 0.9939 0.3860; neighbours 1 V at 1.90 Å, 5 Mn at 2.09–2.21 Å
N ×2 at 0.8166 0.8307 0.0301; neighbours 1 V at 1.82 Å, 3 Mn at 2.01–2.08 Å
N ×2 at 0.4121 0.5127 0.1939; neighbours 1 V at 1.88 Å, 5 Mn at 2.15–2.27 Å
N ×2 at 0.1987 0.4862 0.6146; neighbours 1 V at 1.88 Å, 5 Mn at 2.08–2.21 Å
Volume 100.9 Å³ per formula unit, formation energy −378 kJ/mol

### Mn3V8N9
Space group C2/m (No. 12), 40 atoms in the conventional cell
Cell: a = 14.684 Å, b = 4.077 Å, c = 6.500 Å, β = 105.81 °
Mn ×2 at 0.5000 0.5000 0.5000; neighbours 6 N at 2.04–2.11 Å
Mn ×4 at 0.7269 0.0000 0.1391; neighbours 3 N at 1.95–2.03 Å, 3 V at 2.82–2.83 Å
V ×4 at 0.6825 0.5000 0.4190; neighbours 5 N at 2.01–2.04 Å, 1 Mn at 2.82 Å, 4 V at 2.84–2.87 Å
V ×4 at 0.5441 0.0000 0.2210; neighbours 6 N at 2.04–2.09 Å, 5 V at 2.81–2.87 Å
V ×4 at 0.3601 0.0000 0.3104; neighbours 5 N at 2.02–2.09 Å, 2 Mn at 2.83 Å, 2 V at 2.87 Å
V ×4 at 0.4122 0.5000 0.0489; neighbours 5 N at 2.00–2.04 Å, 5 V at 2.82–2.87 Å
N ×4 at 0.6812 0.0000 0.4066; neighbours 5 V at 2.01–2.09 Å, 1 Mn at 2.03 Å
N ×2 at 0.5000 0.0000 0.5000; neighbours 2 Mn at 2.04 Å, 4 V at 2.09 Å
N ×4 at 0.3588 0.5000 0.3078; neighbours 2 Mn at 1.95–2.11 Å, 4 V at 2.03–2.04 Å
N ×4 at 0.5469 0.5000 0.2267; neighbours 5 V at 2.00–2.04 Å, 1 Mn at 2.07 Å
N ×4 at 0.5964 0.0000 0.9584; neighbours 1 Mn at 1.96 Å, 5 V at 2.02–2.07 Å
Volume 187.2 Å³ per formula unit, formation energy −1642 kJ/mol

### Mn3VN3
Space group P6_3/mmc (No. 194), 14 atoms in the conventional cell
Cell: a = 6.869 Å, c = 4.298 Å
Mn ×6 at 0.8249 0.6497 0.2500; neighbours 4 N at 2.12–2.15 Å
V ×2 at 0.6667 0.3333 0.7500; neighbours 3 N at 1.81 Å
N ×6 at 0.8192 0.6384 0.7500; neighbours 1 V at 1.81 Å, 4 Mn at 2.12–2.15 Å
Volume 87.8 Å³ per formula unit, formation energy −282 kJ/mol

### MnWN2
Space group P6_3mc (No. 186), 8 atoms in the conventional cell
Cell: a = 3.043 Å, c = 10.196 Å
Mn ×2 at 0.0000 0.0000 0.4861; neighbours 4 N at 1.83–2.01 Å, 3 W at 2.64 Å
W ×2 at 0.3333 0.6667 0.7930; neighbours 6 N at 2.08–2.29 Å, 3 Mn at 2.64 Å
N ×2 at 0.3333 0.6667 0.4372; neighbours 3 Mn at 1.83 Å, 3 W at 2.29 Å
N ×2 at 0.0000 0.0000 0.6836; neighbours 1 Mn at 2.01 Å, 3 W at 2.08 Å
Volume 40.9 Å³ per formula unit, formation energy −51 kJ/mol

### ZnMnN2
Space group I-4 (No. 82), 16 atoms in the conventional cell
Cell: a = 4.509 Å, c = 8.896 Å
Mn ×2 at 0.5000 0.5000 0.5000; neighbours 4 N at 1.93 Å
Mn ×2 at 0.0000 0.5000 0.7500; neighbours 4 N at 1.80 Å
Zn ×2 at 0.0000 0.0000 0.5000; neighbours 4 N at 2.03 Å
Zn ×2 at 0.0000 0.5000 0.2500; neighbours 4 N at 2.04 Å
N ×8 at 0.2825 0.2373 0.3693; neighbours 2 Mn at 1.80–1.93 Å, 2 Zn at 2.03 Å
Volume 45.2 Å³ per formula unit, formation energy −12 kJ/mol

### Zn8Mn3N8
Space group Cm (No. 8), 38 atoms in the conventional cell
Cell: a = 19.552 Å, b = 3.517 Å, c = 7.045 Å, β = 91.95 °
Mn ×2 at 0.4666 0.0000 0.4950; neighbours 4 N at 2.03–2.49 Å
Mn ×2 at 0.1706 0.0000 0.7181; neighbours 3 N at 1.80–1.82 Å
Mn ×2 at 0.3363 0.5000 0.2748; neighbours 3 N at 1.88–1.93 Å
Zn ×2 at 0.4358 0.5000 0.7871; neighbours 4 N at 1.95–2.15 Å
Zn ×2 at 0.0587 0.0000 0.2881; neighbours 3 N at 1.95–2.07 Å
Zn ×2 at 0.3284 0.0000 0.5813; neighbours 3 N at 1.95–2.05 Å
Zn ×2 at 0.1809 0.5000 0.4062; neighbours 3 N at 1.97–2.00 Å
Zn ×2 at 0.4346 0.0000 0.0753; neighbours 4 N at 2.00–2.26 Å
Zn ×2 at 0.0689 0.5000 0.9168; neighbours 3 N at 1.96–2.02 Å
Zn ×2 at 0.2068 0.0000 0.0929; neighbours 3 N at 1.99–2.03 Å
Zn ×2 at 0.2901 0.5000 0.9017; neighbours 4 N at 2.00–2.23 Å
N ×2 at 0.1198 0.0000 0.9275; neighbours 1 Mn at 1.81 Å, 3 Zn at 2.02 Å
N ×2 at 0.3808 0.5000 0.0432; neighbours 1 Mn at 1.88 Å, 4 Zn at 2.00–2.13 Å
N ×2 at 0.1432 0.0000 0.4721; neighbours 1 Mn at 1.80 Å, 3 Zn at 1.97–2.07 Å
N ×2 at 0.3774 0.5000 0.5223; neighbours 3 Mn at 1.89–2.49 Å, 3 Zn at 2.05–2.15 Å
N ×2 at 0.2617 0.0000 0.7815; neighbours 1 Mn at 1.82 Å, 3 Zn at 1.95–2.02 Å
N ×2 at 0.2423 0.5000 0.1842; neighbours 1 Mn at 1.93 Å, 4 Zn at 1.99–2.23 Å
N ×2 at 0.0177 0.5000 0.2489; neighbours 3 Zn at 1.95–2.00 Å, 1 Mn at 2.03 Å
N ×2 at 0.4793 0.0000 0.7832; neighbours 4 Zn at 1.95–2.26 Å, 1 Mn at 2.04 Å
Volume 242.1 Å³ per formula unit, formation energy 24 kJ/mol

### ZnMn2N2
Space group R-3m (No. 166), 15 atoms in the conventional cell
Cell: a = 2.797 Å, c = 21.828 Å
Mn ×6 at 0.6667 0.3333 0.7163; neighbours 3 N at 1.95 Å, 1 Zn at 2.55 Å, 9 Mn at 2.70–2.80 Å
Zn ×3 at 0.6667 0.3333 0.8333; neighbours 6 N at 2.18 Å, 2 Mn at 2.55 Å
N ×6 at 0.6667 0.3333 0.5672; neighbours 3 Mn at 1.95 Å, 3 Zn at 2.18 Å
Volume 49.3 Å³ per formula unit, formation energy −14 kJ/mol